# Polymorphs of EuPt2Ge2 (calculated, machine-learned potential, ±3 kJ/mol)

a) P4/nmm, 94.0 Å³ per formula unit, energy above the lowest 3.8 kJ/mol; a = 4.337 Å, c = 9.992 Å; origin choice 2
   Eu (0.750, 0.750, 0.254): 9 Ge at 3.28–3.83 Å, 9 Pt at 3.30–3.70 Å, 4 Eu at 4.34 Å
   Ge (0.750, 0.750, 0.871): 5 Pt at 2.46–2.52 Å, 5 Eu at 3.31–3.83 Å
   Ge (0.750, 0.250, 0.500): 4 Pt at 2.50 Å, 4 Eu at 3.28 Å
   Pt (0.750, 0.750, 0.624): 5 Ge at 2.46–2.50 Å, 5 Eu at 3.30–3.70 Å
   Pt (0.750, 0.250, 0.000): 4 Ge at 2.52 Å, 4 Pt at 3.07 Å, 4 Eu at 3.34 Å

b) P2_1/c, 94.2 Å³ per formula unit, energy above the lowest 0.0 kJ/mol; a = 9.641 Å, b = 4.440 Å, c = 8.806 Å, β = 91.3 °
   Eu (0.744, 0.240, 0.630): 9 Pt at 3.13–3.55 Å, 9 Ge at 3.14–3.62 Å, 4 Eu at 4.40–4.44 Å
   Ge (0.500, 0.264, 0.374): 4 Pt at 2.51–2.53 Å, 4 Eu at 3.22–3.25 Å
   Ge (0.117, 0.316, 0.108): 5 Pt at 2.46–2.55 Å, 5 Eu at 3.14–3.62 Å
   Pt (0.000, 0.827, 0.141): 4 Ge at 2.46–2.55 Å, 3 Pt at 2.92 Å, 4 Eu at 3.13–3.53 Å
   Pt (0.625, 0.763, 0.379): 5 Ge at 2.50–2.53 Å, 5 Eu at 3.25–3.55 Å

# Polymorphs of EuPtP (±1.9 kJ/mol)

a) P-6m2, 62.3 Å³ per formula unit, relative energy 0.0 kJ/mol; a = 4.078 Å, c = 4.327 Å
   Eu (0.000, 0.000, 0.500): 6 Pt at 3.20 Å, 6 P at 3.20 Å, 8 Eu at 4.08–4.33 Å
   P (0.667, 0.333, 0.000): 3 Pt at 2.35 Å, 6 Eu at 3.20 Å
   Pt (0.333, 0.667, 0.000): 3 P at 2.35 Å, 6 Eu at 3.20 Å

b) P6_3/mmc, 62.0 Å³ per formula unit, relative energy 0.0 kJ/mol; a = 4.079 Å, c = 8.607 Å
   Eu (0.000, 0.000, 0.000): 6 P at 3.19 Å, 6 Pt at 3.19 Å, 8 Eu at 4.08–4.30 Å
   P (0.333, 0.667, 0.750): 3 Pt at 2.36 Å, 6 Eu at 3.19 Å
   Pt (0.667, 0.333, 0.750): 3 P at 2.36 Å, 6 Eu at 3.19 Å

# Crystal structures (±0.05 eV per atom)

### Eu2PtAs3
Space group P-6m2 (No. 187), 6 atoms in the conventional cell
Cell: a = 4.355 Å, c = 8.391 Å
Eu ×2 at 0.3333 0.6667 0.7409; neighbours 3 Pt at 3.23 Å, 9 As at 3.23–3.32 Å, 8 Eu at 4.04–4.36 Å
As ×1 at 0.6667 0.3333 0.0000; neighbours 3 As at 2.51 Å, 6 Eu at 3.32 Å
As ×1 at 0.0000 0.0000 0.5000; neighbours 3 Pt at 2.51 Å, 6 Eu at 3.23 Å
As ×1 at 0.0000 0.0000 0.0000; neighbours 3 As at 2.51 Å, 6 Eu at 3.32 Å
Pt ×1 at 0.6667 0.3333 0.5000; neighbours 3 As at 2.51 Å, 6 Eu at 3.23 Å
Volume 137.9 Å³ per formula unit, formation energy -5.49 eV per formula unit

---

### LuNi3Ga2
Space group P-62m (No. 189), 18 atoms in the conventional cell
Cell: a = 8.662 Å, c = 4.020 Å
Lu ×2 at 0.6667 0.3333 0.5000; neighbours 9 Ni at 2.98–3.07 Å, 9 Ga at 3.19–3.21 Å, 2 Lu at 4.02 Å
Lu ×1 at 0.0000 0.0000 0.0000; neighbours 12 Ni at 2.81–3.25 Å, 6 Ga at 3.09 Å, 2 Lu at 4.02 Å
Ga ×3 at 0.4807 0.4807 0.0000; neighbours 6 Ni at 2.33–2.58 Å, 2 Ga at 2.94 Å, 4 Lu at 3.21 Å
Ga ×3 at 0.7287 0.7287 0.5000; neighbours 6 Ni at 2.40–2.46 Å, 2 Ga at 2.94 Å, 4 Lu at 3.09–3.19 Å
Ni ×6 at 0.8256 0.2002 0.0000; neighbours 4 Ga at 2.33–2.40 Å, 4 Ni at 2.51–3.00 Å, 3 Lu at 2.81–2.98 Å
Ni ×3 at 0.2943 0.2943 0.5000; neighbours 4 Ga at 2.46–2.58 Å, 4 Ni at 2.51 Å, 4 Lu at 3.07–3.25 Å
Volume 87.1 Å³ per formula unit, formation energy -3.59 eV per formula unit

---

### NaSbP2S6
Space group P2_1 (No. 4), 20 atoms in the conventional cell
Cell: a = 6.436 Å, b = 7.479 Å, c = 9.309 Å, β = 92.20 °
Na ×2 at 0.6877 0.5450 0.5038; neighbours 8 S at 2.91–3.40 Å
Sb ×2 at 0.8194 0.2548 0.9830; neighbours 3 S at 2.53–2.60 Å
P ×2 at 0.6890 0.8344 0.8150; neighbours 3 S at 1.99–2.07 Å, 1 P at 2.21 Å
P ×2 at 0.8141 0.0491 0.6793; neighbours 3 S at 1.96–2.07 Å, 1 P at 2.21 Å
S ×2 at 0.6543 0.9500 0.0151; neighbours 1 P at 2.07 Å, 1 Sb at 2.54 Å
S ×2 at 0.0686 0.1269 0.8065; neighbours 1 P at 2.07 Å, 1 Sb at 2.53 Å, 1 Na at 3.40 Å
S ×2 at 0.8756 0.9426 0.4935; neighbours 1 P at 1.96 Å, 2 Na at 2.91–3.21 Å
S ×2 at 0.5990 0.2424 0.6970; neighbours 1 P at 2.01 Å, 2 Na at 2.96 Å
S ×2 at 0.9123 0.6383 0.8233; neighbours 1 P at 2.05 Å, 1 Sb at 2.60 Å, 1 Na at 3.33 Å
S ×2 at 0.4261 0.7432 0.7237; neighbours 1 P at 1.99 Å, 2 Na at 3.08–3.16 Å
Volume 223.9 Å³ per formula unit, formation energy -5.23 eV per formula unit

---

### VH6C2ClO3
Space group P-1 (No. 2), 26 atoms in the conventional cell
Cell: a = 5.795 Å, b = 6.108 Å, c = 8.192 Å, α = 83.58 °, β = 76.62 °, γ = 81.76 °
V ×2 at 0.4989 0.5002 0.7054; neighbours 4 O at 1.58–2.31 Å, 1 Cl at 2.22 Å
H ×2 at 0.2394 0.8069 0.9631; neighbours 1 C at 1.09 Å
H ×2 at 0.0178 0.9187 0.8458; neighbours 1 C at 1.09 Å
H ×2 at 0.9655 0.6881 0.9955; neighbours 1 C at 1.09 Å
H ×2 at 0.9424 0.7245 0.5661; neighbours 1 C at 1.09 Å
H ×2 at 0.9618 0.7069 0.3470; neighbours 1 C at 1.09 Å
H ×2 at 0.7657 0.9233 0.4541; neighbours 1 C at 1.09 Å
C ×2 at 0.1021 0.7682 0.9035; neighbours 3 H at 1.09 Å, 1 O at 1.42 Å
C ×2 at 0.8435 0.7504 0.4661; neighbours 3 H at 1.09 Å, 1 O at 1.43 Å
Cl ×2 at 0.5539 0.1376 0.7757; neighbours 1 V at 2.22 Å
O ×2 at 0.6380 0.5888 0.8247; neighbours 1 V at 1.58 Å
O ×2 at 0.6573 0.6112 0.5024; neighbours 1 C at 1.43 Å, 2 V at 1.81–2.31 Å
O ×2 at 0.2055 0.6222 0.7749; neighbours 1 C at 1.42 Å, 1 V at 1.75 Å
Volume 139.1 Å³ per formula unit, formation energy -11.12 eV per formula unit

# Lowest-energy products of mixtures of solids, 0 K

3 PtF4 + 3 Mn → 2 Pt + 2 MnF3 + MnPtF6   -1830 ± 30 kJ/mol
BaBr2 + BeBr2: no products of lower energy found
3 FeSe + 2 Cr → 3 Fe + Cr2Se3   -179 ± 30 kJ/mol
OsS2 + In2S3: no products of lower energy found
HfI4 + Co: no products of lower energy found
Tb2Te3 + 6 Cs → 2 Tb + 3 Cs2Te   -277 ± 40 kJ/mol
TiO2 + Ho2O3 → Ho2TiO5   -59 ± 13 kJ/mol
Tc2O7 + NiO: no products of lower energy found

# Reaction energies between solids at 0 K

PtF4 + SmF3 → SmPtF7
Formation energies (kJ/mol): PtF4 -604.6; SmF3 -1692.8; SmPtF7 -2356.3.
ΔE = 1×(-2356.3) − 1×(-604.6) − 1×(-1692.8) ≈ -59 ± 6 kJ/mol

3 HfO2 + 4 BaO → Ba4Hf3O10
Formation energies (kJ/mol): HfO2 -1122; BaO -553; Ba4Hf3O10 -5986.
ΔE = 1×(-5986) − 3×(-1122) − 4×(-553) = -408 ± 30 kJ/mol

5 TiO2 + 4 Na2O → Na8Ti5O14
Formation energies (kJ/mol): TiO2 -948.7; Na2O -414.0; Na8Ti5O14 -7197.2.
ΔE = 1×(-7197.2) − 5×(-948.7) − 4×(-414.0) ≈ -798 ± 40 kJ/mol

2 ZrF4 + LaF3 → LaZr2F11
Formation energies (kJ/mol): ZrF4 -1918.8; LaF3 -1724.6; LaZr2F11 -5542.9.
ΔE = 1×(-5542.9) − 2×(-1918.8) − 1×(-1724.6) ≈ 19 ± 10 kJ/mol

# Lowest-energy products of mixtures of solids, 0 K

PtF4 + AuF3: no products of lower energy found
CoO + Mg = Co + MgO   -3.85 ± 0.06 eV
Ta2O5 + Sn: no products of lower energy found
3 K2O + 2 Ho = 6 K + Ho2O3   -8.68 ± 0.2 eV
3 PbO + 2 Fe = 3 Pb + Fe2O3   -1.85 ± 0.16 eV
MnO2 + 2 Ba = Mn + 2 BaO   -5.96 ± 0.1 eV

PtF4 + PdF2 = PdPtF6   −0.75 ± 0.06 eV
In2S3 + Np2S5: no products of lower energy found
ZnCl2 + Ni: no products of lower energy found

3 PtF4 + 4 Tb -> 3 Pt + 4 TbF3
Formation energies (kcal/mol): PtF4 -144.5; Tb 0.0; Pt 0.0; TbF3 -405.9.
ΔE = 3×(0.0) + 4×(-405.9) − 3×(-144.5) − 4×(0.0) ≈ -1190 ± 9 kcal/mol

TmCl3 + CaCl2: no products of lower energy found

PtF4 + PrF3 -> PrPtF7
Formation energies (eV): PtF4 -6.267; PrF3 -17.618; PrPtF7 -24.402.
ΔE = 1×(-24.402) − 1×(-6.267) − 1×(-17.618) ≈ -0.52 ± 0.07 eV

3 BaO + U -> 2 Ba + BaUO3
Formation energies (eV): BaO -5.729; U 0.000; Ba 0.000; BaUO3 -17.403.
ΔE = 2×(0.000) + 1×(-17.403) − 3×(-5.729) − 1×(0.000) ≈ -0.22 ± 0.14 eV

3 HgS + 2 Al -> 3 Hg + Al2S3
Formation energies (eV): HgS -0.5033; Al 0.0000; Hg 0.0000; Al2S3 -6.6146.
ΔE = 3×(0.0000) + 1×(-6.6146) − 3×(-0.5033) − 2×(0.0000) ≈ -5.10 ± 0.3 eV

ThBr4 + Zn: no products of lower energy found

PtF4 + BeF2: no products of lower energy found
DyI3 + TiI4: no products of lower energy found
CCl4 + 2 Co -> C + 2 CoCl2   -486 ± 13 kJ/mol
Cs2Te + Li2Te: no products of lower energy found
2 LuBr3 + 3 Dy -> 2 Lu + 3 DyBr2   -157 ± 20 kJ/mol
3 MnO2 + 3 Ti -> 2 Mn + Ti2O3 + MnTiO3   -1311 ± 20 kJ/mol
Tm2O3 + Rh: no products of lower energy found
WF6 + Pd: no products of lower energy found